## Crystal structures (calculated, ±0.05 eV per atom)

SrMgSi2
Space group Pnma (No. 62), 32 atoms in the conventional cell
Cell: a = 14.300 Å, b = 4.423 Å, c = 11.338 Å
Sr ×4 at 0.6955 0.7500 0.5230; neighbours 10 Si at 3.21–3.41 Å, 4 Mg at 3.37–3.61 Å, 6 Sr at 4.18–4.43 Å
Sr ×4 at 0.4385 0.7500 0.7409; neighbours 9 Si at 3.07–3.55 Å, 5 Mg at 3.59–3.72 Å, 6 Sr at 4.18–4.43 Å
Mg ×4 at 0.9398 0.7500 0.4426; neighbours 4 Si at 2.69–2.75 Å, 4 Mg at 3.09–3.21 Å, 4 Sr at 3.59–3.63 Å
Mg ×4 at 0.1906 0.7500 0.6799; neighbours 5 Si at 2.71–2.80 Å, 2 Mg at 3.21 Å, 5 Sr at 3.37–3.72 Å
Si ×4 at 0.3679 0.2500 0.9528; neighbours 1 Si at 2.41 Å, 4 Mg at 2.71–2.75 Å, 4 Sr at 3.32–3.42 Å
Si ×4 at 0.9671 0.7500 0.0272; neighbours 3 Si at 2.35–2.48 Å, 6 Sr at 3.07–3.55 Å
Si ×4 at 0.2227 0.7500 0.2730; neighbours 2 Si at 2.41–2.45 Å, 2 Mg at 2.75 Å, 5 Sr at 3.22–3.41 Å
Si ×4 at 0.8936 0.7500 0.2125; neighbours 2 Si at 2.35–2.45 Å, 3 Mg at 2.69–2.80 Å, 4 Sr at 3.28–3.34 Å
Volume 89.6 Å³ per formula unit, formation energy -1.52 eV per formula unit

---

SrMg6Si
Space group Pm (No. 6), 8 atoms in the conventional cell
Cell: a = 6.326 Å, b = 4.132 Å, c = 7.864 Å, β = 101.48 °
Sr ×1 at 0.2626 0.5000 0.5580; neighbours 2 Si at 3.12 Å, 12 Mg at 3.36–4.06 Å, 2 Sr at 4.13 Å
Mg ×1 at 0.5934 0.0000 0.9139; neighbours 8 Mg at 3.05–3.28 Å, 2 Sr at 3.76 Å
Mg ×1 at 0.1079 0.0000 0.9001; neighbours 1 Si at 2.73 Å, 8 Mg at 3.03–3.28 Å, 2 Sr at 3.68 Å
Mg ×1 at 0.7325 0.0000 0.3883; neighbours 6 Mg at 3.21–3.25 Å, 4 Sr at 3.94–4.06 Å
Mg ×1 at 0.9112 0.5000 0.1334; neighbours 2 Si at 2.74 Å, 9 Mg at 3.13–3.29 Å, 1 Sr at 3.62 Å
Mg ×1 at 0.4089 0.5000 0.1456; neighbours 2 Si at 2.74 Å, 8 Mg at 3.13–3.25 Å, 1 Sr at 3.55 Å
Mg ×1 at 0.7999 0.5000 0.7063; neighbours 7 Mg at 3.03–3.29 Å, 2 Sr at 3.36 Å
Si ×1 at 0.1836 0.0000 0.2543; neighbours 5 Mg at 2.73 Å, 2 Sr at 3.12 Å
Volume 201.5 Å³ per formula unit, formation energy -0.12 eV per formula unit

---

Sr13Mg2Si20
Space group P2_1/c (No. 14), 140 atoms in the conventional cell
Cell: a = 9.795 Å, b = 15.155 Å, c = 23.107 Å, β = 90.04 °
Mg ×4 at 0.5007 0.9293 0.7908; neighbours 5 Si at 2.61–2.85 Å, 7 Sr at 3.35–3.95 Å
Mg ×4 at 0.0008 0.7126 0.6659; neighbours 5 Si at 2.61–2.90 Å, 7 Sr at 3.33–3.93 Å
Si ×4 at 0.5000 0.4477 0.5866; neighbours 3 Si at 2.38–2.40 Å, 1 Mg at 2.85 Å, 5 Sr at 3.27–3.49 Å
Si ×4 at 0.5007 0.3302 0.5184; neighbours 2 Si at 2.38–2.41 Å, 7 Sr at 3.27–3.60 Å
Si ×4 at 0.4897 0.1822 0.5563; neighbours 3 Si at 2.34–2.41 Å, 6 Sr at 3.18–3.51 Å
Si ×4 at 0.4987 0.1405 0.6539; neighbours 3 Si at 2.34–2.39 Å, 6 Sr at 3.27–3.38 Å
Si ×4 at 0.5013 0.7451 0.7687; neighbours 1 Si at 2.39 Å, 1 Mg at 2.84 Å, 7 Sr at 3.24–3.60 Å
Si ×4 at 0.4984 0.9893 0.6792; neighbours 2 Si at 2.37–2.40 Å, 1 Mg at 2.73 Å, 6 Sr at 3.26–3.38 Å
Si ×4 at 0.5082 0.8740 0.6081; neighbours 2 Si at 2.36–2.40 Å, 7 Sr at 3.29–3.51 Å
Si ×4 at 0.5304 0.0728 0.4864; neighbours 3 Si at 2.35–2.37 Å, 6 Sr at 3.15–3.70 Å
Si ×4 at 0.3017 0.4854 0.6426; neighbours 2 Si at 2.37–2.40 Å, 1 Mg at 2.61 Å, 5 Sr at 3.01–3.35 Å
Si ×4 at 0.3021 0.5148 0.3571; neighbours 2 Si at 2.37–2.40 Å, 1 Mg at 2.62 Å, 5 Sr at 3.00–3.35 Å
Si ×4 at 0.1986 0.6219 0.6192; neighbours 2 Si at 2.37–2.40 Å, 1 Mg at 2.61 Å, 5 Sr at 3.00–3.35 Å
Si ×4 at 0.1980 0.3780 0.3801; neighbours 2 Si at 2.37–2.40 Å, 1 Mg at 2.61 Å, 5 Sr at 3.00–3.37 Å
Si ×4 at 0.0003 0.3869 0.4412; neighbours 3 Si at 2.37–2.40 Å, 1 Mg at 2.90 Å, 5 Sr at 3.27–3.44 Å
Si ×4 at 0.0006 0.3395 0.5391; neighbours 2 Si at 2.37–2.41 Å, 7 Sr at 3.28–3.56 Å
Si ×4 at 0.9911 0.1827 0.5561; neighbours 3 Si at 2.33–2.41 Å, 6 Sr at 3.13–3.49 Å
Si ×4 at 0.9982 0.1421 0.6535; neighbours 3 Si at 2.33–2.35 Å, 6 Sr at 3.29–3.47 Å
Si ×4 at 0.0015 0.7606 0.7813; neighbours 1 Si at 2.35 Å, 1 Mg at 2.76 Å, 7 Sr at 3.30–3.46 Å
Si ×4 at 0.0020 0.0050 0.3140; neighbours 2 Si at 2.35–2.41 Å, 7 Sr at 3.27–3.65 Å
Si ×4 at 0.9914 0.1181 0.3869; neighbours 2 Si at 2.41 Å, 1 Mg at 2.84 Å, 6 Sr at 3.24–3.45 Å
Si ×4 at 0.0309 0.0723 0.4855; neighbours 3 Si at 2.37–2.41 Å, 6 Sr at 3.12–3.68 Å
Sr ×4 at 0.7517 0.0002 0.0001; neighbours 12 Si at 3.27–3.60 Å, 9 Sr at 4.26–4.86 Å
Sr ×4 at 0.4999 0.3444 0.3757; neighbours 8 Si at 3.00–3.60 Å, 8 Sr at 3.74–4.46 Å, 1 Mg at 3.95 Å
Sr ×4 at 0.9996 0.4583 0.6577; neighbours 8 Si at 3.00–3.65 Å, 8 Sr at 3.71–4.43 Å, 1 Mg at 3.86 Å
Sr ×4 at 0.2395 0.2245 0.4640; neighbours 10 Si at 3.06–3.70 Å, 7 Sr at 3.74–4.64 Å, 1 Mg at 3.93 Å
Sr ×4 at 0.2338 0.7777 0.5366; neighbours 10 Si at 3.06–3.51 Å, 7 Sr at 3.78–4.64 Å, 1 Mg at 3.89 Å
Sr ×4 at 0.2597 0.2879 0.6245; neighbours 10 Si at 3.05–3.49 Å, 7 Sr at 3.71–4.64 Å, 1 Mg at 3.73 Å
Sr ×4 at 0.2666 0.7122 0.3761; neighbours 10 Si at 3.04–3.47 Å, 1 Mg at 3.71 Å, 7 Sr at 3.75–4.64 Å
Sr ×4 at 0.2474 0.0292 0.5855; neighbours 12 Si at 3.15–3.66 Å, 6 Sr at 3.87–4.08 Å
Sr ×4 at 0.2528 0.9715 0.4142; neighbours 12 Si at 3.13–3.68 Å, 6 Sr at 3.87–4.08 Å
Sr ×4 at 0.2484 0.3499 0.7947; neighbours 6 Si at 3.27–3.34 Å, 2 Mg at 3.33–3.38 Å, 7 Sr at 3.87–4.32 Å
Sr ×4 at 0.2527 0.6502 0.2053; neighbours 6 Si at 3.24–3.38 Å, 2 Mg at 3.35 Å, 7 Sr at 3.87–4.34 Å
Sr ×4 at 0.2517 0.6058 0.7546; neighbours 8 Si at 3.18–3.45 Å, 2 Mg at 3.59–3.76 Å, 6 Sr at 3.87–4.01 Å
Sr ×4 at 0.2498 0.3944 0.2452; neighbours 8 Si at 3.17–3.46 Å, 2 Mg at 3.59–3.78 Å, 6 Sr at 3.87–4.00 Å
Volume 857.6 Å³ per formula unit, formation energy -14.68 eV per formula unit

---

## Crystal structures (±0.05 eV/atom)

### MgTb2Si2
Space group P4/mbm (No. 127), 10 atoms in the conventional cell
Cell: a = 7.162 Å, c = 4.192 Å
Tb ×4 at 0.1781 0.6781 0.5000; neighbours 6 Si at 2.94–3.01 Å, 4 Mg at 3.37 Å, 7 Tb at 3.61–4.19 Å
Mg ×2 at 0.5000 0.5000 0.0000; neighbours 4 Si at 2.86 Å, 8 Tb at 3.37 Å
Si ×4 at 0.6179 0.1179 0.0000; neighbours 1 Si at 2.39 Å, 2 Mg at 2.86 Å, 6 Tb at 2.94–3.01 Å
Volume 107.5 Å³ per formula unit, formation energy -0.770 eV/atom
Same arrangement of atoms: MgHo2Si2, Sm2ScSi2, Yb2SnGe2, Dy2AlGe2

---

### Mg14TiSi
Space group Amm2 (No. 38), 32 atoms in the conventional cell
Cell: a = 10.171 Å, b = 6.107 Å, c = 10.924 Å
Mg ×2 at 0.0000 0.5000 0.6664; neighbours 12 Mg at 3.05–3.18 Å
Mg ×2 at 0.0000 0.0000 0.6673; neighbours 12 Mg at 3.05–3.19 Å
Mg ×4 at 0.5000 0.7521 0.4166; neighbours 8 Mg at 3.03–3.10 Å, 2 Ti at 3.09–3.17 Å, 2 Si at 3.13 Å
Mg ×4 at 0.0000 0.7480 0.4180; neighbours 12 Mg at 3.03–3.20 Å
Mg ×8 at 0.2596 0.7479 0.5830; neighbours 10 Mg at 3.03–3.20 Å, 1 Ti at 3.03 Å, 1 Si at 3.03 Å
Mg ×4 at 0.2516 0.0000 0.3287; neighbours 11 Mg at 3.05–3.18 Å, 1 Ti at 3.06 Å
Mg ×4 at 0.2572 0.5000 0.3284; neighbours 1 Si at 3.03 Å, 11 Mg at 3.05–3.18 Å
Ti ×2 at 0.5000 0.5000 0.6700; neighbours 10 Mg at 3.03–3.17 Å, 2 Si at 3.05 Å
Si ×2 at 0.5000 0.0000 0.6670; neighbours 10 Mg at 3.03–3.13 Å, 2 Ti at 3.05 Å
Volume 339.3 Å³ per formula unit, formation energy 0.049 eV/atom

---

### MgTm2Si2
Space group P4/mbm (No. 127), 10 atoms in the conventional cell
Cell: a = 7.050 Å, c = 4.121 Å
Tm ×4 at 0.6777 0.1777 0.5000; neighbours 6 Si at 2.89–2.97 Å, 4 Mg at 3.31 Å, 7 Tm at 3.54–4.12 Å
Mg ×2 at 0.5000 0.5000 0.0000; neighbours 4 Si at 2.81 Å, 8 Tm at 3.31 Å
Si ×4 at 0.1194 0.6194 0.0000; neighbours 1 Si at 2.38 Å, 2 Mg at 2.81 Å, 6 Tm at 2.89–2.97 Å
Volume 102.4 Å³ per formula unit, formation energy -0.751 eV/atom
Same arrangement of atoms: Pr2InGe2, MgDy2Ge2, Ho2InGe2, MgEr2Ge2

---

### Mg6VSi
Space group Amm2 (No. 38), 16 atoms in the conventional cell
Cell: a = 4.949 Å, b = 5.907 Å, c = 10.712 Å
Mg ×4 at 0.0000 0.2490 0.4194; neighbours 8 Mg at 2.94–3.05 Å, 2 V at 3.04–3.07 Å, 2 Si at 3.05 Å
Mg ×4 at 0.5000 0.7536 0.0834; neighbours 8 Mg at 2.91–3.12 Å, 2 V at 3.02 Å, 2 Si at 3.04 Å
Mg ×2 at 0.5000 0.0000 0.3276; neighbours 10 Mg at 2.95–3.12 Å, 2 V at 2.99 Å
Mg ×2 at 0.5000 0.5000 0.3269; neighbours 10 Mg at 2.95–3.11 Å, 2 Si at 3.00 Å
V ×2 at 0.0000 0.0000 0.1707; neighbours 2 Si at 2.95 Å, 10 Mg at 2.99–3.07 Å
Si ×2 at 0.0000 0.5000 0.1694; neighbours 2 V at 2.95 Å, 10 Mg at 3.00–3.06 Å
Volume 156.6 Å³ per formula unit, formation energy 0.167 eV/atom

---

### Mg14VSi
Space group P-6m2 (No. 187), 16 atoms in the conventional cell
Cell: a = 6.252 Å, c = 9.969 Å
Mg ×3 at 0.0031 0.5015 0.0000; neighbours 10 Mg at 3.07–3.15 Å, 2 V at 3.13 Å
Mg ×3 at 0.9969 0.4985 0.5000; neighbours 10 Mg at 3.08–3.15 Å, 2 Si at 3.13 Å
Mg ×6 at 0.1611 0.8389 0.2522; neighbours 10 Mg at 3.02–3.23 Å, 1 Si at 3.02 Å, 1 V at 3.06 Å
Mg ×2 at 0.6667 0.3333 0.2485; neighbours 12 Mg at 3.07–3.13 Å
V ×1 at 0.0000 0.0000 0.0000; neighbours 12 Mg at 3.06–3.13 Å
Si ×1 at 0.0000 0.0000 0.5000; neighbours 12 Mg at 3.02–3.13 Å
Volume 337.5 Å³ per formula unit, formation energy 0.093 eV/atom
Same arrangement of atoms: Mg14YSn, Mg14LaFe, Mg14YGa, NaMg14Ti

---

### Mg14VSi
Space group Amm2 (No. 38), 32 atoms in the conventional cell
Cell: a = 10.124 Å, b = 6.161 Å, c = 10.837 Å
Mg ×2 at 0.0000 0.5000 0.6665; neighbours 12 Mg at 3.08–3.21 Å
Mg ×2 at 0.0000 0.0000 0.6671; neighbours 12 Mg at 3.08–3.21 Å
Mg ×4 at 0.5000 0.7514 0.4125; neighbours 8 Mg at 3.03–3.10 Å, 1 Si at 3.04 Å, 2 V at 3.06–3.17 Å
Mg ×4 at 0.0000 0.7497 0.4190; neighbours 12 Mg at 3.08–3.23 Å
Mg ×8 at 0.2644 0.7498 0.5853; neighbours 1 V at 2.98 Å, 1 Si at 2.99 Å, 10 Mg at 3.03–3.23 Å
Mg ×4 at 0.2528 0.0000 0.3303; neighbours 1 V at 3.06 Å, 11 Mg at 3.07–3.17 Å
Mg ×4 at 0.2545 0.5000 0.3315; neighbours 1 Si at 3.03 Å, 11 Mg at 3.06–3.15 Å
V ×2 at 0.5000 0.5000 0.6679; neighbours 10 Mg at 2.98–3.17 Å, 2 Si at 3.08 Å
Si ×2 at 0.5000 0.0000 0.6708; neighbours 8 Mg at 2.99–3.04 Å, 2 V at 3.08 Å
Volume 338.0 Å³ per formula unit, formation energy 0.091 eV/atom

---

### Mg14WSi
Space group P-6m2 (No. 187), 16 atoms in the conventional cell
Cell: a = 6.195 Å, c = 9.870 Å
Mg ×3 at 0.9989 0.4994 0.0000; neighbours 10 Mg at 3.04–3.11 Å, 2 Si at 3.10 Å
Mg ×3 at 0.0019 0.5009 0.5000; neighbours 10 Mg at 3.06–3.11 Å, 2 W at 3.10 Å
Mg ×6 at 0.1589 0.8411 0.2512; neighbours 10 Mg at 2.95–3.24 Å, 1 W at 2.99 Å, 1 Si at 3.01 Å
Mg ×2 at 0.6667 0.3333 0.2497; neighbours 12 Mg at 3.04–3.10 Å
Si ×1 at 0.0000 0.0000 0.0000; neighbours 12 Mg at 3.01–3.10 Å
W ×1 at 0.0000 0.0000 0.5000; neighbours 12 Mg at 2.99–3.10 Å
Volume 328.0 Å³ per formula unit, formation energy 0.158 eV/atom
Same arrangement of atoms: Mg14ZrBi, Mg14ZnBi, NaMg14Cr, Mg14NiCu

---

### Mg6WSi
Space group Amm2 (No. 38), 16 atoms in the conventional cell
Cell: a = 5.001 Å, b = 5.613 Å, c = 10.637 Å
Mg ×4 at 0.0000 0.2508 0.4240; neighbours 8 Mg at 2.80–3.07 Å, 2 Si at 2.98–3.03 Å, 2 W at 2.99–3.03 Å
Mg ×4 at 0.5000 0.7417 0.0806; neighbours 8 Mg at 2.71–3.11 Å, 2 W at 3.02 Å, 2 Si at 3.05 Å
Mg ×2 at 0.5000 0.0000 0.3211; neighbours 10 Mg at 2.81–3.08 Å, 2 Si at 2.96 Å
Mg ×2 at 0.5000 0.5000 0.3225; neighbours 10 Mg at 2.81–3.11 Å, 2 W at 2.95 Å
Si ×2 at 0.0000 0.0000 0.1714; neighbours 2 W at 2.81 Å, 10 Mg at 2.96–3.05 Å
W ×2 at 0.0000 0.5000 0.1759; neighbours 2 Si at 2.81 Å, 10 Mg at 2.95–3.03 Å
Volume 149.3 Å³ per formula unit, formation energy 0.303 eV/atom